Relaxed crystal structures (calculated, ±0.7 kcal/mol per atom)

MgMnSbO4
Space group P1 (No. 1), 7 atoms in the conventional cell
Cell: a = 3.626 Å, b = 5.414 Å, c = 5.631 Å, α = 69.49 °, β = 86.46 °, γ = 70.94 °
Mg ×1 at 0.1105 0.9739 0.0661
Mn ×1 at 0.8304 0.5897 0.9232
Sb ×1 at 0.6222 0.4131 0.4523
O ×1 at 0.2821 0.6968 0.8657
O ×1 at 0.6981 0.7750 0.1790
O ×1 at 0.9945 0.2249 0.2623
O ×1 at 0.9621 0.3266 0.7514
Volume 97.7 Å³ per formula unit, formation energy -317 kcal/mol

---

KPrEuWO6
Space group F-43m (No. 216), 40 atoms in the conventional cell
Cell: a = 8.419 Å
K ×4 at 0.0000 0.0000 0.5000
Pr ×4 at 0.7500 0.2500 0.2500
Eu ×4 at 0.5000 0.0000 0.5000
W ×4 at 0.2500 0.7500 0.7500
O ×24 at 0.4774 0.2500 0.2500
Volume 149.2 Å³ per formula unit, formation energy -655 kcal/mol

---

NiFe5O8
Space group R-3m (No. 166), 42 atoms in the conventional cell
Cell: a = 5.902 Å, c = 14.443 Å
Fe ×6 at 0.3333 0.6667 0.7903
Fe ×9 at 0.0000 0.5000 0.0000
Ni ×3 at 0.3333 0.6667 0.1667
O ×6 at 0.3333 0.6667 0.9221
O ×18 at 0.6510 0.8255 0.0793
Volume 145.2 Å³ per formula unit, formation energy -531 kcal/mol

---

CrTiTaO6
Space group P4_2nm (No. 102), 18 atoms in the conventional cell
Cell: a = 4.613 Å, c = 8.959 Å
Ta ×2 at 0.5000 0.5000 0.3341
Ti ×2 at 0.5000 0.5000 0.9984
Cr ×2 at 0.5000 0.5000 0.6670
O ×4 at 0.1949 0.8051 0.6654
O ×4 at 0.1985 0.8015 0.9990
O ×4 at 0.1944 0.8056 0.3359
Volume 95.3 Å³ per formula unit, formation energy -614 kcal/mol